Crystal structures (calculated, from a machine-learned potential, ±1.2 kcal/mol per atom)

### Ca2AlP2O9
Space group P2_1/m (No. 11), 28 atoms in the conventional cell
Cell: a = 7.503 Å, b = 5.598 Å, c = 8.240 Å, β = 113.03 °
Ca ×2 at 0.2945 0.7500 0.7511; neighbours 7 O at 2.28–3.15 Å
Ca ×2 at 0.6678 0.7500 0.5700; neighbours 8 O at 2.25–2.96 Å
Al ×2 at 0.0000 0.5000 0.0000; neighbours 6 O at 1.85–1.91 Å
P ×2 at 0.5805 0.2500 0.8188; neighbours 4 O at 1.49–1.60 Å
P ×2 at 0.0021 0.2500 0.6731; neighbours 4 O at 1.50–1.58 Å
O ×4 at 0.9457 0.5257 0.2015; neighbours 1 P at 1.58 Å, 1 Al at 1.86 Å, 1 Ca at 2.52 Å
O ×2 at 0.7883 0.2500 0.5558; neighbours 1 P at 1.51 Å, 3 Ca at 2.36–2.96 Å
O ×2 at 0.1276 0.2500 0.5693; neighbours 1 P at 1.50 Å, 1 Ca at 2.25 Å
O ×4 at 0.5195 0.0289 0.6989; neighbours 1 P at 1.54 Å, 3 Ca at 2.39–2.46 Å
O ×2 at 0.5009 0.2500 0.9589; neighbours 1 P at 1.49 Å, 1 Ca at 2.28 Å
O ×2 at 0.8121 0.2500 0.9152; neighbours 1 P at 1.60 Å, 2 Al at 1.91 Å, 1 Ca at 3.15 Å
O ×2 at 0.1598 0.2500 0.1160; neighbours 2 Al at 1.85 Å, 1 Ca at 2.40 Å
Volume 159.2 Å³ per formula unit, formation energy -964 kcal/mol

### Fe2SiS4
Space group Pnma (No. 62), 28 atoms in the conventional cell
Cell: a = 12.376 Å, b = 7.175 Å, c = 5.799 Å
Fe ×4 at 0.7706 0.7500 0.0095; neighbours 6 S at 2.45–2.60 Å
Fe ×4 at 0.0000 0.0000 0.5000; neighbours 6 S at 2.50–2.53 Å
Si ×4 at 0.4112 0.2500 0.4095; neighbours 4 S at 2.11–2.13 Å
S ×4 at 0.9310 0.7500 0.7613; neighbours 1 Si at 2.13 Å, 3 Fe at 2.45–2.50 Å
S ×4 at 0.9077 0.2500 0.7271; neighbours 1 Si at 2.11 Å, 3 Fe at 2.50–2.54 Å
S ×8 at 0.6666 0.5173 0.7482; neighbours 1 Si at 2.13 Å, 3 Fe at 2.49–2.60 Å
Volume 128.7 Å³ per formula unit, formation energy -105 kcal/mol

### Fe2PClO4
Space group C2/c (No. 15), 64 atoms in the conventional cell
Cell: a = 13.584 Å, b = 9.186 Å, c = 9.285 Å, β = 132.43 °
Fe ×4 at 0.0000 0.0000 0.0000; neighbours 4 O at 2.00–2.18 Å, 2 Cl at 2.59 Å
Fe ×8 at 0.8137 0.2572 0.8240; neighbours 4 O at 1.92–2.21 Å, 2 Cl at 2.45–2.58 Å
Fe ×4 at 0.5000 0.2185 0.2500; neighbours 4 O at 2.05–2.25 Å, 2 Cl at 2.47 Å
P ×8 at 0.2693 0.4889 0.0188; neighbours 4 O at 1.50–1.57 Å
Cl ×8 at 0.0710 0.7294 0.5750; neighbours 4 Fe at 2.45–2.59 Å
O ×8 at 0.3045 0.0952 0.4613; neighbours 1 P at 1.50 Å, 1 Fe at 1.92 Å
O ×8 at 0.1488 0.9345 0.0186; neighbours 1 P at 1.54 Å, 2 Fe at 2.00–2.12 Å
O ×8 at 0.3720 0.6010 0.7116; neighbours 1 P at 1.57 Å, 3 Fe at 2.18–2.25 Å
O ×8 at 0.6697 0.1158 0.3489; neighbours 1 P at 1.54 Å, 2 Fe at 2.05–2.12 Å
Volume 106.9 Å³ per formula unit, formation energy -365 kcal/mol

### Li2Tl
Space group Cmcm (No. 63), 12 atoms in the conventional cell
Cell: a = 4.653 Å, b = 9.867 Å, c = 4.702 Å
Li ×4 at 0.0000 0.7569 0.7500; neighbours 5 Tl at 2.76–3.34 Å, 4 Li at 2.80–2.90 Å
Li ×4 at 0.5000 0.9154 0.7500; neighbours 6 Li at 2.80–2.90 Å, 7 Tl at 2.93–3.31 Å
Tl ×4 at 0.5000 0.5958 0.7500; neighbours 12 Li at 2.76–3.34 Å, 2 Tl at 3.02 Å
Volume 54.0 Å³ per formula unit, formation energy -20 kcal/mol